# Crystal structures (computed, ±0.05 eV per atom)

NdHo3S6
Space group P2_1/m (No. 11), 20 atoms in the conventional cell
Cell: a = 10.928 Å, b = 3.952 Å, c = 11.235 Å, β = 108.45 °
Nd ×2 at 0.0489 0.7500 0.6936; neighbours 8 S at 2.87–3.02 Å
Ho ×2 at 0.6818 0.7500 0.5038; neighbours 7 S at 2.69–2.89 Å
Ho ×2 at 0.4389 0.7500 0.8317; neighbours 6 S at 2.64–2.75 Å
Ho ×2 at 0.1616 0.7500 0.0856; neighbours 6 S at 2.64–2.77 Å
S ×2 at 0.4783 0.7500 0.6115; neighbours 4 Ho at 2.64–2.85 Å
S ×2 at 0.8059 0.7500 0.7519; neighbours 3 Ho at 2.64–2.69 Å, 1 Nd at 2.93 Å
S ×2 at 0.3961 0.7500 0.0596; neighbours 4 Ho at 2.67–2.74 Å
S ×2 at 0.9174 0.7500 0.0950; neighbours 3 Ho at 2.70–2.77 Å, 2 Nd at 3.02 Å
S ×2 at 0.7373 0.7500 0.2740; neighbours 3 Ho at 2.75–2.83 Å, 2 Nd at 2.99 Å
S ×2 at 0.1169 0.7500 0.4629; neighbours 3 Nd at 2.87–2.91 Å, 2 Ho at 2.89 Å
Volume 230.1 Å³ per formula unit, formation energy -24.13 eV per formula unit

---

NdHoTl2
Space group Fm-3m (No. 225), 16 atoms in the conventional cell
Cell: a = 7.572 Å
Nd ×4 at 0.0000 0.5000 0.0000; neighbours 8 Tl at 3.28 Å, 6 Ho at 3.79 Å
Ho ×4 at 0.0000 0.5000 0.5000; neighbours 8 Tl at 3.28 Å, 6 Nd at 3.79 Å
Tl ×8 at 0.7500 0.2500 0.2500; neighbours 4 Ho at 3.28 Å, 4 Nd at 3.28 Å
Volume 108.5 Å³ per formula unit, formation energy -2.17 eV per formula unit